Crystal structures (computed, from a machine-learned potential, ±1.2 kcal/mol per atom)

SrCrW2
Space group Fm-3m (No. 225), 16 atoms in the conventional cell
Cell: a = 6.526 Å
Sr ×4 at 0.0000 0.0000 0.0000; neighbours 8 W at 2.83 Å, 6 Cr at 3.26 Å, 12 Sr at 4.61 Å
Cr ×4 at 0.0000 0.0000 0.5000; neighbours 8 W at 2.83 Å, 6 Sr at 3.26 Å
W ×8 at 0.7500 0.2500 0.2500; neighbours 4 Cr at 2.83 Å, 4 Sr at 2.83 Å, 6 W at 3.26 Å
Volume 69.5 Å³ per formula unit, formation energy 139 kcal/mol
Same arrangement of atoms: LuScRu2, HfNi2Zn, DyErRu2

Li5Mn6B6O18
Space group Cm (No. 8), 140 atoms in the conventional cell
Cell: a = 16.206 Å, b = 12.411 Å, c = 8.160 Å, β = 120.04 °
Li ×2 at 0.7288 0.0000 0.0048; neighbours 4 O at 1.94–1.96 Å
Li ×4 at 0.7319 0.7459 0.0108; neighbours 4 O at 1.94–1.98 Å
Li ×2 at 0.5264 0.0000 0.2843; neighbours 4 O at 1.88–1.98 Å
Li ×4 at 0.5274 0.7540 0.2856; neighbours 4 O at 1.88–1.99 Å
Li ×2 at 0.2361 0.0000 0.0283; neighbours 4 O at 1.95–1.97 Å
Li ×2 at 0.8666 0.0000 0.6899; neighbours 4 O at 1.92–2.00 Å
Li ×4 at 0.3658 0.2502 0.7045; neighbours 4 O at 1.88–2.05 Å
Mn ×4 at 0.6903 0.8743 0.6340; neighbours 5 O at 2.03–2.17 Å
Mn ×4 at 0.3855 0.6225 0.3540; neighbours 5 O at 2.05–2.36 Å
Mn ×4 at 0.3840 0.1214 0.3948; neighbours 5 O at 1.92–2.03 Å
Mn ×4 at 0.5487 0.1237 0.9850; neighbours 5 O at 2.04–2.20 Å
Mn ×4 at 0.5509 0.6239 0.9950; neighbours 5 O at 2.03–2.20 Å
Mn ×4 at 0.1934 0.1216 0.6426; neighbours 5 O at 2.03–2.18 Å
B ×4 at 0.7089 0.7443 0.3275; neighbours 3 O at 1.36–1.41 Å
B ×2 at 0.7079 0.0000 0.3234; neighbours 3 O at 1.37 Å
B ×4 at 0.3776 0.1298 0.0195; neighbours 3 O at 1.36–1.40 Å
B ×2 at 0.2109 0.0000 0.3315; neighbours 3 O at 1.33–1.43 Å
B ×2 at 0.5401 0.0000 0.6657; neighbours 3 O at 1.34–1.44 Å
B ×4 at 0.5398 0.7548 0.6670; neighbours 3 O at 1.36–1.42 Å
B ×4 at 0.3710 0.3708 0.9902; neighbours 3 O at 1.36–1.39 Å
B ×2 at 0.0442 0.0000 0.6758; neighbours 3 O at 1.37 Å
O ×4 at 0.8100 0.8741 0.0639; neighbours 1 B at 1.39 Å, 2 Li at 1.94 Å, 1 Mn at 2.05 Å
O ×2 at 0.6526 0.0000 0.1295; neighbours 1 B at 1.37 Å, 1 Li at 1.95 Å, 2 Mn at 2.14 Å
O ×4 at 0.6557 0.7498 0.1352; neighbours 1 B at 1.36 Å, 1 Li at 1.95 Å, 2 Mn at 2.17–2.20 Å
O ×4 at 0.4662 0.6429 0.1097; neighbours 1 B at 1.36 Å, 1 Li at 1.88 Å, 1 Mn at 2.03 Å
O ×4 at 0.4757 0.1213 0.1279; neighbours 1 B at 1.38 Å, 2 Li at 1.88–1.92 Å, 1 Mn at 2.04 Å
O ×4 at 0.3235 0.1246 0.1091; neighbours 1 B at 1.40 Å, 2 Li at 1.97 Å, 1 Mn at 2.03 Å
O ×2 at 0.6654 0.0000 0.4335; neighbours 1 B at 1.38 Å, 1 Li at 1.95 Å, 2 Mn at 2.15 Å
O ×4 at 0.6679 0.7491 0.4387; neighbours 1 B at 1.37 Å, 1 Li at 1.98 Å, 2 Mn at 2.12–2.18 Å
O ×4 at 0.8344 0.8800 0.7966; neighbours 1 B at 1.39 Å, 2 Li at 1.92–1.95 Å, 1 Mn at 2.03 Å
O ×2 at 0.1530 0.0000 0.1409; neighbours 1 B at 1.36 Å, 1 Li at 1.97 Å, 2 Mn at 2.13 Å
O ×2 at 0.4776 0.0000 0.4638; neighbours 1 B at 1.44 Å, 1 Li at 1.98 Å, 2 Mn at 2.01 Å
O ×4 at 0.4810 0.2307 0.4691; neighbours 1 B at 1.42 Å, 2 Mn at 1.93–2.27 Å, 1 Li at 1.99 Å
O ×2 at 0.9878 0.0000 0.4821; neighbours 1 B at 1.37 Å, 2 Mn at 2.10 Å
O ×2 at 0.3104 0.0000 0.3952; neighbours 1 B at 1.43 Å, 2 Mn at 1.92 Å
O ×2 at 0.6356 0.0000 0.7328; neighbours 1 B at 1.36 Å, 1 Li at 1.96 Å, 2 Mn at 2.14 Å
O ×4 at 0.6357 0.7485 0.7396; neighbours 1 B at 1.36 Å, 1 Li at 1.97 Å, 2 Mn at 2.17 Å
O ×4 at 0.3087 0.2349 0.4171; neighbours 1 B at 1.41 Å, 2 Mn at 1.93–2.36 Å, 1 Li at 2.05 Å
O ×2 at 0.8060 0.0000 0.4080; neighbours 1 B at 1.38 Å, 1 Li at 2.00 Å, 2 Mn at 2.18 Å
O ×2 at 0.1833 0.0000 0.4605; neighbours 1 B at 1.33 Å, 2 Mn at 2.07 Å
O ×2 at 0.4995 0.0000 0.7742; neighbours 1 B at 1.34 Å, 2 Mn at 2.14 Å
O ×4 at 0.4980 0.7500 0.7760; neighbours 1 B at 1.36 Å, 1 Li at 1.92 Å, 2 Mn at 2.15–2.20 Å
O ×4 at 0.3336 0.1453 0.8296; neighbours 1 B at 1.36 Å, 1 Li at 1.88 Å, 1 Mn at 2.03 Å
O ×2 at 0.1424 0.0000 0.7590; neighbours 1 B at 1.38 Å, 1 Li at 1.95 Å, 2 Mn at 2.16 Å
O ×2 at 0.0020 0.0000 0.7870; neighbours 1 B at 1.38 Å, 1 Li at 1.92 Å, 2 Mn at 2.13 Å
Volume 355.2 Å³ per formula unit, formation energy -1970 kcal/mol